# Crystal structure (calculated, ±0.03 eV/atom)

RbGd2Cl7
Space group Pnma (No. 62), 40 atoms in the conventional cell
Cell: a = 12.632 Å, b = 6.958 Å, c = 12.732 Å
Rb ×4 at 0.9549 0.2500 0.3078
Gd ×4 at 0.7677 0.2500 0.9632
Gd ×4 at 0.7510 0.2500 0.6608
Cl ×8 at 0.8295 0.4963 0.8093
Cl ×8 at 0.8874 0.4900 0.0837
Cl ×8 at 0.8718 0.4909 0.5417
Cl ×4 at 0.6021 0.2500 0.8166
Volume 279.8 Å³ per formula unit, formation energy -2.590 eV/atom